Crystal structures (computed, ±0.03 eV per atom)

MgW2O4
Space group Cm (No. 8), 28 atoms in the conventional cell
Cell: a = 10.169 Å, b = 5.744 Å, c = 6.377 Å, β = 121.03 °
Mg ×2; neighbours 4 O at 1.92–1.96 Å
Mg ×2; neighbours 6 O at 2.06–2.16 Å
W ×2; neighbours 4 O at 2.03–2.42 Å
W ×4; neighbours 6 O at 2.07–2.18 Å, 2 W at 2.50 Å
W ×2; neighbours 6 O at 2.05–2.16 Å, 2 W at 2.50 Å
O ×2; neighbours 1 Mg at 2.06 Å, 3 W at 2.08–2.42 Å
O ×4; neighbours 3 W at 2.08–2.13 Å, 1 Mg at 2.16 Å
O ×2; neighbours 4 W at 2.03–2.18 Å
O ×2; neighbours 1 Mg at 1.96 Å, 3 W at 2.06 Å
O ×4; neighbours 2 Mg at 1.92–2.08 Å, 2 W at 2.05–2.08 Å
O ×2; neighbours 2 Mg at 1.94–2.11 Å, 2 W at 2.09 Å
Volume 79.8 Å³ per formula unit, formation energy -12.67 eV per formula unit

Mg2W9O13
Space group P1 (No. 1), 24 atoms in the conventional cell
Cell: a = 2.777 Å, b = 5.524 Å, c = 17.246 Å, α = 91.33 °, β = 90.63 °, γ = 103.99 °
Mg ×1; neighbours 6 O at 2.03–2.09 Å
Mg ×1; neighbours 6 O at 1.99–2.12 Å
W ×1; neighbours 2 O at 2.05 Å, 2 W at 2.78 Å
W ×1; neighbours 5 O at 2.05–2.16 Å, 5 W at 2.62–2.78 Å
W ×1; neighbours 5 O at 2.08–2.82 Å, 5 W at 2.55–2.78 Å
W ×1; neighbours 4 O at 2.06–2.29 Å, 4 W at 2.49–2.89 Å
W ×1; neighbours 4 O at 2.06–2.31 Å, 4 W at 2.49–2.89 Å
W ×1; neighbours 6 O at 2.00–2.23 Å, 3 W at 2.75–2.78 Å
W ×1; neighbours 6 O at 1.98–2.21 Å, 3 W at 2.55–2.78 Å
W ×1; neighbours 6 O at 2.06–2.16 Å, 2 W at 2.78 Å
W ×1; neighbours 6 O at 2.06–2.16 Å, 2 W at 2.78 Å
O ×1; neighbours 6 W at 2.05–2.82 Å
O ×1; neighbours 2 W at 2.03–2.09 Å, 2 Mg at 2.07–2.09 Å
O ×1; neighbours 2 W at 2.01–2.08 Å, 2 Mg at 2.08–2.12 Å
O ×1; neighbours 1 Mg at 2.04 Å, 4 W at 2.15–2.21 Å
O ×1; neighbours 1 Mg at 1.99 Å, 4 W at 2.14–2.21 Å
O ×1; neighbours 3 W at 2.00–2.08 Å
O ×1; neighbours 3 W at 1.98–2.08 Å
O ×1; neighbours 2 Mg at 2.03–2.06 Å, 2 W at 2.06–2.08 Å
O ×1; neighbours 2 Mg at 2.03–2.06 Å, 2 W at 2.07 Å
O ×1; neighbours 1 Mg at 2.08 Å, 4 W at 2.13–2.29 Å
O ×1; neighbours 1 Mg at 2.06 Å, 4 W at 2.12–2.31 Å
O ×1; neighbours 4 W at 2.05–2.11 Å
O ×1; neighbours 4 W at 2.05–2.12 Å
Volume 256.6 Å³ per formula unit, formation energy -37.55 eV per formula unit

MgWO3
Space group Pnma (No. 62), 20 atoms in the conventional cell
Cell: a = 5.324 Å, b = 7.578 Å, c = 5.218 Å
Mg ×4; neighbours 4 O at 2.02–2.07 Å
W ×4; neighbours 6 O at 2.01–2.07 Å
O ×8; neighbours 2 W at 2.01 Å, 1 Mg at 2.04 Å
O ×4; neighbours 2 Mg at 2.02–2.07 Å, 2 W at 2.07 Å
Volume 52.6 Å³ per formula unit, formation energy -11.15 eV per formula unit

MgW2O4
Space group Cmcm (No. 63), 28 atoms in the conventional cell
Cell: a = 2.767 Å, b = 9.634 Å, c = 10.369 Å
Mg ×4; neighbours 6 O at 2.03–2.13 Å
W ×8; neighbours 6 O at 2.07–2.16 Å, 4 W at 2.60–2.77 Å
O ×8; neighbours 3 W at 2.07–2.11 Å, 2 Mg at 2.13 Å
O ×4; neighbours 4 W at 2.16 Å
O ×4; neighbours 2 Mg at 2.03 Å, 2 W at 2.11 Å
Volume 69.1 Å³ per formula unit, formation energy -13.91 eV per formula unit

MgW4O12
Space group P-42m (No. 111), 17 atoms in the conventional cell
Cell: a = 5.256 Å, c = 7.612 Å
Mg ×1; neighbours 4 O at 2.21 Å
W ×4; neighbours 6 O at 1.88–1.93 Å
O ×4; neighbours 2 W at 1.93 Å, 1 Mg at 2.21 Å
O ×4; neighbours 2 W at 1.90 Å
O ×2; neighbours 2 W at 1.88 Å
O ×2; neighbours 2 W at 1.93 Å
Volume 210.3 Å³ per formula unit, formation energy -37.90 eV per formula unit

MgW4O8
Space group Cm (No. 8), 26 atoms in the conventional cell
Cell: a = 14.800 Å, b = 2.761 Å, c = 10.027 Å, β = 131.55 °
Mg ×2; neighbours 5 O at 2.01–2.19 Å
W ×2; neighbours 6 O at 2.04–2.17 Å, 4 W at 2.57–2.76 Å
W ×2; neighbours 6 O at 1.93–2.28 Å, 2 W at 2.76 Å
W ×2; neighbours 6 O at 1.90–2.18 Å, 2 W at 2.76 Å
W ×2; neighbours 6 O at 2.03–2.16 Å, 4 W at 2.57–2.76 Å
O ×2; neighbours 3 W at 1.90–2.07 Å
O ×2; neighbours 3 W at 2.02–2.05 Å
O ×2; neighbours 3 W at 2.01–2.03 Å
O ×2; neighbours 3 W at 1.97–2.11 Å, 1 Mg at 2.19 Å
O ×2; neighbours 3 W at 2.04–2.10 Å
O ×2; neighbours 2 Mg at 2.02 Å, 3 W at 2.18–2.28 Å
O ×2; neighbours 2 Mg at 2.01 Å, 3 W at 2.16 Å
O ×2; neighbours 3 W at 1.93–2.06 Å
Volume 153.3 Å³ per formula unit, formation energy -23.87 eV per formula unit